## K3ScCl6 polymorphs (computed, machine-learned potential, ±1.5 kcal/mol)

1) Fm-3m, 304.9 Å³ per formula unit, relative energy 18.8 kcal/mol; a = 10.684 Å
   K: 6 to 12 Cl at 2.88–3.78 Å
   Sc: 6 Cl at 2.46 Å
   Cl: 1 Sc at 2.46 Å, 5 K at 2.88–3.78 Å

2) P2_1/c, 272.6 Å³ per formula unit, relative energy 0.0 kcal/mol; a = 12.690 Å, b = 7.529 Å, c = 12.132 Å, β = 109.8 °
   K: 8 Cl at 2.96–3.87 Å
   Sc: 6 Cl at 2.46–2.53 Å
   Cl: 1 Sc at 2.46–2.53 Å, 4 K at 2.96–3.87 Å


## Bond lengths by coordination number

{"bond": "Sc(III)–Cl", "neighbours": "6", "average length, median (Å)": "2.47", "average length, middle 80% (Å)": "2.46–2.49", "crystals": "27", "example": "CsK2ScCl6"}
{"bond": "Ti(III)–Cl", "neighbours": "6", "average length, median (Å)": "2.43", "average length, middle 80% (Å)": "2.38–2.43", "crystals": "13", "example": "Na3TiCl6"}
{"bond": "V(III)–Cl", "neighbours": "6", "average length, median (Å)": "2.38", "average length, middle 80% (Å)": "2.37–2.39", "crystals": "5", "example": "Rb2NaVCl6"}
{"bond": "Cr(III)–Cl", "neighbours": "6", "average length, median (Å)": "2.34", "average length, middle 80% (Å)": "2.34–2.35", "crystals": "10", "example": "Na3CrCl6"}
{"bond": "Fe(III)–Cl", "neighbours": "6", "average length, median (Å)": "2.37", "average length, middle 80% (Å)": "2.37–2.43", "crystals": "5", "example": "FeCl3"}


## Lowest-energy products of mixtures of solids, 0 K

ScCl3 + Hf: no products of lower energy found

BBr3 + HoBr3: no products of lower energy found

ScF3 + Cd: no products of lower energy found


## Solid-state reactions, energies at 0 K

2 ScCl3 + La2Se3 ⟶ Sc2Se3 + 2 LaCl3   -21 ± 9 kcal/mol
3 Cs2Te + Y2O3 ⟶ 3 Cs2O + Y2Te3   277 ± 10 kcal/mol
Ga2S3 + La2Se3 ⟶ Ga2Se3 + La2S3   -7 ± 7 kcal/mol
3 NaBr + YCl3 ⟶ 3 NaCl + YBr3   3 ± 1.7 kcal/mol
CaTe + BaI2 ⟶ CaI2 + BaTe   8 ± 3 kcal/mol
2 MgTe + ZrCl4 ⟶ 2 MgCl2 + ZrTe2   -43 ± 6 kcal/mol


## Crystal structures (±0.05 eV per atom)

### ScCo2Si2
Space group I4/mmm (No. 139), 10 atoms in the conventional cell
Cell: a = 3.766 Å, c = 9.584 Å
Sc ×2 at 0.0000 0.0000 0.0000; neighbours 8 Si at 2.91 Å, 8 Co at 3.05 Å, 4 Sc at 3.77 Å
Co ×4 at 0.5000 0.0000 0.2500; neighbours 4 Si at 2.24 Å, 4 Co at 2.66 Å, 4 Sc at 3.05 Å
Si ×4 at 0.5000 0.5000 0.1230; neighbours 4 Co at 2.24 Å, 1 Si at 2.36 Å, 4 Sc at 2.91 Å
Volume 68.0 Å³ per formula unit, formation energy -3.79 eV per formula unit

---

### LaY3Sc4O12
Space group Pm (No. 6), 20 atoms in the conventional cell
Cell: a = 5.465 Å, b = 7.918 Å, c = 5.730 Å, β = 90.02 °
La ×1 at 0.5126 0.0000 0.5524; neighbours 9 O at 2.35–3.25 Å
Y ×1 at 0.9786 0.0000 0.0615; neighbours 8 O at 2.23–2.91 Å
Y ×1 at 0.4811 0.5000 0.4331; neighbours 8 O at 2.24–2.81 Å
Y ×1 at 0.0169 0.5000 0.9402; neighbours 8 O at 2.22–2.80 Å
Sc ×2 at 0.5014 0.7463 0.9976; neighbours 6 O at 2.08–2.14 Å
Sc ×2 at 0.9982 0.2549 0.4993; neighbours 6 O at 2.06–2.11 Å
O ×1 at 0.3736 0.0000 0.9650; neighbours 2 Sc at 2.14 Å, 1 Y at 2.23 Å, 1 La at 2.48 Å
O ×1 at 0.0968 0.0000 0.4461; neighbours 2 Sc at 2.11 Å, 1 Y at 2.30 Å, 2 La at 2.35–3.25 Å
O ×1 at 0.6289 0.5000 0.0536; neighbours 2 Sc at 2.10 Å, 2 Y at 2.22–2.32 Å
O ×1 at 0.8691 0.5000 0.5600; neighbours 2 Sc at 2.09 Å, 2 Y at 2.24–2.32 Å
O ×2 at 0.1981 0.6797 0.1981; neighbours 2 Sc at 2.08–2.11 Å, 3 Y at 2.28–2.91 Å
O ×2 at 0.3094 0.3170 0.6921; neighbours 2 Sc at 2.09 Å, 2 Y at 2.28–2.58 Å, 1 La at 2.86 Å
O ×2 at 0.8149 0.1887 0.8106; neighbours 2 Sc at 2.09–2.11 Å, 2 Y at 2.26–2.80 Å, 1 La at 2.67 Å
O ×2 at 0.6991 0.8051 0.2964; neighbours 2 Sc at 2.06–2.08 Å, 1 La at 2.36 Å, 2 Y at 2.56–2.81 Å
Volume 248.0 Å³ per formula unit, formation energy -79.09 eV per formula unit

---

### Li3Ni3Cr13S24O96
Space group P1 (No. 1), 139 atoms in the conventional cell
Cell: a = 8.110 Å, b = 8.718 Å, c = 27.050 Å, α = 84.69 °, β = 81.68 °, γ = 62.37 °
Li: neighbours 4 O at 1.89–2.15 Å
Cr: neighbours 6 O at 1.92–2.02 Å
Ni: neighbours 6 O at 2.01–2.09 Å
S: neighbours 4 O at 1.43–1.51 Å
O: neighbours 1 S at 1.43–1.51 Å, 0 to 1 Cr at 1.92–2.02 Å, 0 to 1 Ni at 2.01–2.09 Å, 0 to 1 Li at 1.89–2.15 Å
Volume 1675.9 Å³ per formula unit, formation energy -246.15 eV per formula unit

---

### CuTeO4
Space group P2_1/c (No. 14), 24 atoms in the conventional cell
Cell: a = 4.683 Å, b = 10.303 Å, c = 7.182 Å, β = 130.25 °
Cu ×2 at 0.5000 0.5000 0.5000; neighbours 6 O at 1.96–2.26 Å
Cu ×2 at 0.5000 0.5000 0.0000; neighbours 6 O at 1.91–2.28 Å
Te ×4 at 0.7693 0.7507 0.2962; neighbours 6 O at 1.85–1.98 Å
O ×4 at 0.5754 0.9147 0.2726; neighbours 1 Te at 1.87 Å, 2 Cu at 1.96–2.08 Å
O ×4 at 0.9273 0.5935 0.2668; neighbours 1 Te at 1.85 Å, 2 Cu at 1.91–2.26 Å
O ×4 at 0.2510 0.3255 0.4668; neighbours 2 Te at 1.93–1.98 Å, 1 Cu at 2.07 Å
O ×4 at 0.7363 0.3185 0.9620; neighbours 2 Te at 1.92–1.97 Å, 1 Cu at 2.28 Å
Volume 66.1 Å³ per formula unit, formation energy -6.05 eV per formula unit


## Cs2NaScA6 (Fm-3m), A = Cl, Br and I (±0.03 eV/atom)

| compound | a (Å) | A–Sc distance (Å) | energy of formation (eV/atom) |
| --- | --- | --- | --- |
| Cs2NaScCl6 | 10.387 | 2.48 | -2.444 |
| Cs2NaScBr6 | 10.952 | 2.63 | -2.055 |
| Cs2NaScI6 | 11.830 | 2.85 | -1.613 |


## Cs2ScInL6 (Fm-3m), L = F, Br and I

compound,a (Å),formation energy (eV/atom)
Cs2ScInF6,9.271,-3.294
Cs2ScInBr6,11.420,-1.790
Cs2ScInI6,12.179,-1.383


## Cs3ScCl6 polymorphs (±7 meV/atom)

a) Fm-3m, 359.7 Å³ per formula unit, energy above the lowest 65 meV/atom
   Cs: 6 to 12 Cl at 3.18–4.01 Å
   Sc: 6 Cl at 2.47 Å
   Cl: 1 Sc at 2.47 Å, 5 Cs at 3.18–4.01 Å
b) C2/c, 324.7 Å³ per formula unit, energy above the lowest 0 meV/atom
   Cs: 8 to 11 Cl at 3.33–4.25 Å
   Sc: 6 Cl at 2.47–2.51 Å
   Cl: 1 Sc at 2.47–2.51 Å, 4 to 5 Cs at 3.33–4.25 Å